## Crystal structures (calculated, from a machine-learned potential, ±1.2 kcal/mol per atom)

TiO
Space group P1 (No. 1), 100 atoms in the conventional cell
Cell: a = 10.334 Å, b = 10.348 Å, c = 10.612 Å, α = 89.81 °, β = 89.44 °, γ = 89.76 °
Ti: neighbours 3 to 7 O at 1.85–2.82 Å, 0 to 7 Ti at 2.46–2.88 Å
O: neighbours 3 to 6 Ti at 1.85–2.82 Å
Volume 22.7 Å³ per formula unit, formation energy -113 kcal/mol

---

Na3Hf2SiGe2P5O24
Space group P1 (No. 1), 111 atoms in the conventional cell
Cell: a = 8.533 Å, b = 8.535 Å, c = 21.900 Å, α = 89.93 °, β = 89.74 °, γ = 60.18 °
Na: neighbours 6 to 8 O at 2.21–3.00 Å
Hf: neighbours 6 O at 1.94–2.14 Å
Si: neighbours 4 O at 1.59–1.63 Å
Ge: neighbours 6 O at 1.78–1.94 Å
P: neighbours 4 O at 1.50–1.54 Å
O: neighbours 0 to 1 P at 1.50–1.54 Å, 0 to 1 Ge at 1.78–1.94 Å, 0 to 1 Hf at 1.94–2.14 Å, 0 to 2 Na at 2.21–3.00 Å, 0 to 1 Si at 1.59–1.63 Å
Volume 461.2 Å³ per formula unit, formation energy -2326 kcal/mol

---

MgScB
Space group F-43m (No. 216), 12 atoms in the conventional cell
Cell: a = 5.795 Å
Mg ×4 at 0.7500 0.7500 0.2500; neighbours 4 B at 2.51 Å, 6 Sc at 2.90 Å
Sc ×4 at 0.7500 0.2500 0.2500; neighbours 4 B at 2.51 Å, 6 Mg at 2.90 Å, 12 Sc at 4.10 Å
B ×4 at 0.5000 0.5000 0.5000; neighbours 4 Sc at 2.51 Å, 4 Mg at 2.51 Å
Volume 48.7 Å³ per formula unit, formation energy -10 kcal/mol

---

LiMnBO3
Space group P2_1/c (No. 14), 24 atoms in the conventional cell
Cell: a = 5.361 Å, b = 8.073 Å, c = 6.971 Å, β = 113.53 °
Li ×4 at 0.1550 0.9424 0.9090; neighbours 4 O at 1.90–2.07 Å
Mn ×4 at 0.5881 0.7710 0.7357; neighbours 4 O at 1.99–2.10 Å
B ×4 at 0.1676 0.6227 0.8021; neighbours 3 O at 1.35–1.40 Å
O ×4 at 0.7475 0.0039 0.8017; neighbours 1 B at 1.38 Å, 2 Li at 1.92–2.07 Å, 1 Mn at 2.04 Å
O ×4 at 0.3537 0.7451 0.9127; neighbours 1 B at 1.40 Å, 1 Li at 1.91 Å, 2 Mn at 2.09 Å
O ×4 at 0.9045 0.6243 0.7778; neighbours 1 B at 1.35 Å, 1 Li at 1.90 Å, 1 Mn at 1.99 Å
Volume 69.2 Å³ per formula unit, formation energy -335 kcal/mol